# Crystal structures (calculated, ±0.03 eV per atom)

CuCr4InSe8
Space group F-43m (No. 216), 56 atoms in the conventional cell
Cell: a = 10.548 Å
Cr ×16 at 0.8797 0.1203 0.8797; neighbours 6 Se at 2.50–2.55 Å
In ×4 at 0.0000 0.0000 0.5000; neighbours 4 Se at 2.54 Å
Cu ×4 at 0.2500 0.7500 0.2500; neighbours 4 Se at 2.43 Å
Se ×16 at 0.8832 0.8832 0.8832; neighbours 1 Cu at 2.43 Å, 3 Cr at 2.50 Å
Se ×16 at 0.6390 0.1390 0.8610; neighbours 1 In at 2.54 Å, 3 Cr at 2.55 Å
Volume 293.4 Å³ per formula unit, formation energy -9.94 eV per formula unit

MgCuLaCrO6
Space group Pc (No. 7), 20 atoms in the conventional cell
Cell: a = 5.347 Å, b = 5.422 Å, c = 9.199 Å, β = 125.50 °
La ×2 at 0.7525 0.7049 0.7500; neighbours 12 O at 2.39–3.22 Å
Mg ×2 at 0.2815 0.2016 0.7815; neighbours 6 O at 2.05–2.33 Å
Cr ×2 at 0.0168 0.7604 0.5033; neighbours 6 O at 1.72–2.15 Å
Cu ×2 at 0.5126 0.7509 0.0008; neighbours 6 O at 1.92–2.38 Å
O ×2 at 0.1793 0.1802 0.2447; neighbours 1 Cr at 1.88 Å, 1 Cu at 2.00 Å, 1 Mg at 2.12 Å, 2 La at 2.39–3.10 Å
O ×2 at 0.7355 0.0213 0.9337; neighbours 1 Cr at 1.72 Å, 1 Cu at 2.19 Å, 1 Mg at 2.20 Å, 2 La at 2.45–3.22 Å
O ×2 at 0.3240 0.9506 0.5321; neighbours 1 Cr at 1.82 Å, 1 Cu at 2.01 Å, 1 Mg at 2.33 Å, 2 La at 2.39–3.22 Å
O ×2 at 0.6262 0.4485 0.9440; neighbours 1 Cu at 1.92 Å, 1 Mg at 2.06 Å, 1 Cr at 2.15 Å, 2 La at 2.62–2.64 Å
O ×2 at 0.1924 0.4653 0.5588; neighbours 1 Cr at 1.77 Å, 1 Mg at 2.31 Å, 1 Cu at 2.38 Å, 2 La at 2.59–2.76 Å
O ×2 at 0.8790 0.7201 0.2511; neighbours 1 Cu at 1.98 Å, 1 Cr at 2.00 Å, 1 Mg at 2.05 Å, 2 La at 2.40–3.19 Å
Volume 108.5 Å³ per formula unit, formation energy -22.81 eV per formula unit

Li4Cu2Mn3Cr3O16
Space group P1 (No. 1), 28 atoms in the conventional cell
Cell: a = 5.669 Å, b = 5.681 Å, c = 9.573 Å, α = 92.13 °, β = 91.86 °, γ = 119.52 °
Li ×1 at 0.6717 0.3587 0.8983; neighbours 4 O at 1.89–2.01 Å
Li ×1 at 0.9830 0.9586 0.9939; neighbours 4 O at 1.77–1.94 Å
Li ×1 at 0.9658 0.9881 0.4942; neighbours 4 O at 1.76–1.92 Å
Li ×1 at 0.3594 0.6770 0.3989; neighbours 4 O at 1.89–2.03 Å
Mn ×1 at 0.3513 0.1593 0.2170; neighbours 6 O at 1.88–1.93 Å
Mn ×1 at 0.1611 0.3507 0.7156; neighbours 6 O at 1.88–1.93 Å
Mn ×1 at 0.1549 0.8449 0.7133; neighbours 6 O at 1.88–1.93 Å
Cr ×1 at 0.8408 0.1426 0.2074; neighbours 6 O at 1.83–1.96 Å
Cr ×1 at 0.8566 0.6431 0.2178; neighbours 6 O at 1.75–2.02 Å
Cr ×1 at 0.6506 0.8538 0.7142; neighbours 6 O at 1.79–1.96 Å
Cu ×1 at 0.6591 0.3342 0.4919; neighbours 6 O at 1.98–2.44 Å
Cu ×1 at 0.3314 0.6619 0.9887; neighbours 6 O at 1.97–2.42 Å
O ×1 at 0.8230 0.1624 0.6057; neighbours 1 Li at 1.88 Å, 1 Cr at 1.90 Å, 1 Mn at 1.92 Å, 1 Cu at 1.98 Å
O ×1 at 0.0011 0.4893 0.3180; neighbours 2 Cr at 1.75–1.96 Å, 1 Li at 1.89 Å, 1 Cu at 2.44 Å
O ×1 at 0.6574 0.3032 0.1051; neighbours 1 Mn at 1.90 Å, 2 Cr at 1.95 Å, 1 Li at 2.01 Å
O ×1 at 0.0320 0.9985 0.3155; neighbours 1 Li at 1.76 Å, 1 Mn at 1.88 Å, 2 Cr at 1.94 Å
O ×1 at 0.0067 0.0308 0.8151; neighbours 1 Li at 1.77 Å, 2 Mn at 1.90 Å, 1 Cr at 1.96 Å
O ×1 at 0.8154 0.6819 0.6086; neighbours 1 Mn at 1.90 Å, 1 Li at 1.92 Å, 1 Cr at 1.93 Å, 1 Cu at 2.00 Å
O ×1 at 0.5487 0.0442 0.3344; neighbours 1 Mn at 1.91 Å, 1 Cr at 1.95 Å, 1 Li at 1.95 Å, 1 Cu at 2.03 Å
O ×1 at 0.5404 0.4855 0.3316; neighbours 1 Mn at 1.90 Å, 1 Li at 1.93 Å, 1 Cr at 1.95 Å, 1 Cu at 2.04 Å
O ×1 at 0.6738 0.8134 0.1095; neighbours 2 Cr at 1.83–2.02 Å, 1 Li at 1.94 Å, 1 Cu at 1.99 Å
O ×1 at 0.2870 0.1554 0.6090; neighbours 1 Li at 1.87 Å, 2 Mn at 1.88 Å, 1 Cu at 2.21 Å
O ×1 at 0.4857 0.5433 0.8313; neighbours 1 Mn at 1.90 Å, 1 Li at 1.93 Å, 1 Cr at 1.96 Å, 1 Cu at 2.02 Å
O ×1 at 0.4922 0.0017 0.8167; neighbours 1 Cr at 1.79 Å, 1 Li at 1.89 Å, 1 Mn at 1.89 Å, 1 Cu at 2.42 Å
O ×1 at 0.3029 0.6628 0.6070; neighbours 2 Mn at 1.91 Å, 1 Cr at 1.95 Å, 1 Li at 2.03 Å
O ×1 at 0.1495 0.2858 0.1107; neighbours 1 Cr at 1.83 Å, 1 Li at 1.91 Å, 1 Mn at 1.91 Å, 1 Cu at 2.25 Å
O ×1 at 0.0394 0.5471 0.8335; neighbours 2 Mn at 1.93 Å, 1 Li at 1.95 Å, 1 Cu at 2.02 Å
O ×1 at 0.1592 0.8215 0.1048; neighbours 1 Li at 1.87 Å, 1 Cr at 1.91 Å, 1 Mn at 1.93 Å, 1 Cu at 1.97 Å
Volume 267.7 Å³ per formula unit, formation energy -52.61 eV per formula unit

Li4Cu3Mn3Cr2O16
Space group Cm (No. 8), 56 atoms in the conventional cell
Cell: a = 9.933 Å, b = 5.688 Å, c = 9.360 Å, β = 90.09 °
Li ×2 at 0.8281 0.5000 0.8988; neighbours 4 O at 1.93–1.97 Å
Li ×2 at 0.5150 0.5000 0.9957; neighbours 4 O at 1.74–2.01 Å
Li ×2 at 0.9947 0.0000 0.4899; neighbours 4 O at 1.78–1.93 Å
Li ×2 at 0.6767 0.0000 0.4039; neighbours 4 O at 1.90–1.93 Å
Mn ×2 at 0.6790 0.5000 0.2179; neighbours 6 O at 1.86–2.03 Å
Mn ×4 at 0.5782 0.7526 0.7141; neighbours 6 O at 1.88–1.94 Å, 1 Mn at 2.81 Å
Cr ×2 at 0.8454 0.5000 0.4831; neighbours 6 O at 1.68–2.18 Å
Cr ×2 at 0.6699 0.0000 0.9897; neighbours 6 O at 1.62–2.10 Å
Cu ×4 at 0.9252 0.2594 0.2110; neighbours 6 O at 1.88–2.31 Å
Cu ×2 at 0.8233 0.0000 0.7145; neighbours 6 O at 1.94–2.00 Å
O ×4 at 0.9157 0.2503 0.6015; neighbours 1 Mn at 1.93 Å, 1 Cr at 1.93 Å, 1 Li at 1.93 Å, 1 Cu at 2.00 Å
O ×2 at 0.9861 0.5000 0.3829; neighbours 1 Cr at 1.68 Å, 1 Li at 1.90 Å, 2 Cu at 2.20 Å
O ×2 at 0.8353 0.5000 0.1087; neighbours 1 Mn at 1.86 Å, 2 Cu at 1.89 Å, 1 Li at 1.97 Å
O ×2 at 0.5073 0.5000 0.3007; neighbours 1 Li at 1.78 Å, 1 Mn at 1.87 Å, 2 Cu at 1.88 Å
O ×2 at 0.9971 0.0000 0.8103; neighbours 1 Li at 1.74 Å, 2 Mn at 1.88 Å, 1 Cu at 1.94 Å
O ×4 at 0.7592 0.2831 0.3421; neighbours 1 Mn at 1.87 Å, 1 Li at 1.90 Å, 1 Cr at 2.00 Å, 1 Cu at 2.06 Å
O ×2 at 0.8206 0.0000 0.0562; neighbours 1 Cr at 1.62 Å, 1 Li at 2.01 Å, 2 Cu at 2.31 Å
O ×2 at 0.6573 0.5000 0.6035; neighbours 1 Li at 1.93 Å, 2 Mn at 1.94 Å, 1 Cr at 2.18 Å
O ×4 at 0.7259 0.7712 0.8395; neighbours 1 Mn at 1.88 Å, 1 Li at 1.93 Å, 1 Cr at 2.00 Å, 1 Cu at 2.00 Å
O ×2 at 0.6551 0.0000 0.6088; neighbours 2 Mn at 1.88 Å, 1 Li at 1.93 Å, 1 Cu at 1.94 Å
O ×4 at 0.5925 0.7525 0.0945; neighbours 1 Li at 1.87 Å, 1 Cr at 1.88 Å, 1 Cu at 1.99 Å, 1 Mn at 2.03 Å
O ×2 at 0.5147 0.0000 0.8379; neighbours 2 Mn at 1.93 Å, 1 Li at 1.94 Å, 1 Cr at 2.10 Å
Volume 264.4 Å³ per formula unit, formation energy -47.47 eV per formula unit

Li4Cu3Cr3Nb2O16
Space group P1 (No. 1), 28 atoms in the conventional cell
Cell: a = 5.790 Å, b = 5.839 Å, c = 9.625 Å, α = 91.76 °, β = 90.94 °, γ = 118.91 °
Li ×1 at 0.6695 0.3229 0.0930; neighbours 4 O at 1.94–2.05 Å
Li ×1 at 0.9888 0.9892 0.0088; neighbours 4 O at 1.84–1.95 Å
Li ×1 at 0.0054 0.9810 0.5161; neighbours 4 O at 1.83–2.00 Å
Li ×1 at 0.3352 0.6995 0.5967; neighbours 4 O at 1.92–2.00 Å
Nb ×1 at 0.6730 0.3159 0.5088; neighbours 6 O at 1.86–2.21 Å
Nb ×1 at 0.3303 0.6662 1.0000; neighbours 6 O at 1.84–2.21 Å
Cr ×1 at 0.8058 0.6599 0.7690; neighbours 6 O at 1.75–2.16 Å
Cr ×1 at 0.6564 0.8056 0.2791; neighbours 6 O at 1.75–2.07 Å
Cr ×1 at 0.1606 0.8088 0.2806; neighbours 6 O at 1.80–2.11 Å
Cu ×1 at 0.8383 0.1834 0.7906; neighbours 6 O at 1.90–2.33 Å
Cu ×1 at 0.3397 0.1742 0.7932; neighbours 6 O at 1.90–2.39 Å
Cu ×1 at 0.1759 0.3320 0.2940; neighbours 6 O at 1.94–2.24 Å
O ×1 at 0.8124 0.1325 0.4131; neighbours 1 Nb at 1.86 Å, 1 Li at 2.00 Å, 1 Cr at 2.07 Å, 1 Cu at 2.21 Å
O ×1 at 0.5215 0.0640 0.6525; neighbours 1 Li at 1.92 Å, 1 Nb at 1.94 Å, 2 Cu at 2.00–2.06 Å
O ×1 at 0.6849 0.3681 0.8824; neighbours 1 Cr at 1.89 Å, 2 Cu at 1.90–1.93 Å, 1 Li at 2.05 Å
O ×1 at 0.9965 0.9964 0.7065; neighbours 1 Li at 1.83 Å, 1 Cr at 1.85 Å, 2 Cu at 1.90 Å
O ×1 at 0.9958 0.9870 0.2004; neighbours 1 Li at 1.84 Å, 2 Cr at 1.89–1.91 Å, 1 Cu at 1.94 Å
O ×1 at 0.3271 0.1554 0.4075; neighbours 1 Li at 1.97 Å, 1 Nb at 1.98 Å, 1 Cu at 1.98 Å, 1 Cr at 2.11 Å
O ×1 at 0.9696 0.5278 0.6409; neighbours 1 Li at 1.92 Å, 1 Cr at 1.92 Å, 1 Nb at 1.97 Å, 1 Cu at 2.33 Å
O ×1 at 0.5437 0.5387 0.6463; neighbours 1 Cr at 1.75 Å, 1 Li at 1.92 Å, 1 Nb at 2.21 Å, 1 Cu at 2.39 Å
O ×1 at 0.1613 0.3194 0.9236; neighbours 1 Nb at 1.89 Å, 1 Li at 1.91 Å, 2 Cu at 2.05 Å
O ×1 at 0.8351 0.6574 0.3920; neighbours 2 Cr at 1.97–2.00 Å, 1 Li at 2.00 Å, 1 Nb at 2.12 Å
O ×1 at 0.5198 0.5409 0.1567; neighbours 1 Cr at 1.75 Å, 1 Li at 1.94 Å, 1 Nb at 2.19 Å, 1 Cu at 2.24 Å
O ×1 at 0.0412 0.5219 0.1657; neighbours 1 Cr at 1.80 Å, 1 Li at 1.99 Å, 1 Cu at 2.06 Å, 1 Nb at 2.21 Å
O ×1 at 0.3512 0.6884 0.3889; neighbours 2 Cr at 1.89–1.91 Å, 1 Cu at 2.00 Å, 1 Li at 2.00 Å
O ×1 at 0.6476 0.8089 0.9080; neighbours 1 Nb at 1.86 Å, 1 Li at 1.95 Å, 1 Cr at 2.03 Å, 1 Cu at 2.27 Å
O ×1 at 0.4744 0.9526 0.1634; neighbours 2 Cr at 1.98 Å, 1 Li at 2.04 Å, 1 Nb at 2.10 Å
O ×1 at 0.1392 0.8020 0.9141; neighbours 1 Nb at 1.84 Å, 1 Li at 1.92 Å, 1 Cr at 2.16 Å, 1 Cu at 2.28 Å
Volume 284.5 Å³ per formula unit, formation energy -57.14 eV per formula unit

Li2CuCr3O8
Space group P4_3 (No. 78), 56 atoms in the conventional cell
Cell: a = 8.258 Å, c = 8.091 Å
Li ×4 at 0.7506 0.5034 0.0008; neighbours 4 O at 1.95–1.98 Å
Li ×4 at 0.0079 0.7517 0.2480; neighbours 4 O at 1.92–1.99 Å
Cr ×4 at 0.3773 0.6262 0.1284; neighbours 6 O at 1.82–2.01 Å
Cr ×4 at 0.8713 0.6276 0.6269; neighbours 6 O at 1.83–1.97 Å
Cr ×4 at 0.1195 0.8724 0.6296; neighbours 6 O at 1.76–1.96 Å
Cu ×4 at 0.1236 0.6231 0.8729; neighbours 6 O at 1.95–2.35 Å
O ×4 at 0.1367 0.5940 0.1167; neighbours 2 Cr at 1.83–2.01 Å, 1 Li at 1.99 Å, 1 Cu at 1.99 Å
O ×4 at 0.3634 0.6027 0.8871; neighbours 2 Cr at 1.86–1.97 Å, 1 Li at 1.98 Å, 1 Cu at 1.99 Å
O ×4 at 0.6348 0.6081 0.6199; neighbours 3 Cr at 1.94–1.96 Å, 1 Li at 1.95 Å
O ×4 at 0.8425 0.6590 0.3958; neighbours 2 Cr at 1.82–1.90 Å, 1 Li at 1.97 Å, 1 Cu at 2.35 Å
O ×4 at 0.1086 0.6451 0.6272; neighbours 2 Cr at 1.88–1.97 Å, 1 Li at 1.97 Å, 1 Cu at 2.00 Å
O ×4 at 0.8882 0.6448 0.8610; neighbours 2 Cr at 1.90–1.96 Å, 1 Cu at 1.95 Å, 1 Li at 1.98 Å
O ×4 at 0.8835 0.8616 0.6406; neighbours 1 Li at 1.92 Å, 3 Cr at 1.94 Å
O ×4 at 0.1069 0.8996 0.8454; neighbours 2 Cr at 1.76–1.96 Å, 1 Li at 1.92 Å, 1 Cu at 2.30 Å
Volume 137.9 Å³ per formula unit, formation energy -26.81 eV per formula unit